# Crystal structures of LiMoP2O7 (computed, machine-learned potential, ±1.7 kcal/mol)

1) P-1, 122.9 Å³ per formula unit, relative energy 0.0 kcal/mol; a = 6.402 Å, b = 6.453 Å, c = 6.622 Å, α = 81.2 °, β = 65.8 °, γ = 82.2 °
   Li: 4 O at 1.90–2.27 Å
   Mo: 6 O at 2.06–2.13 Å, 1 Mo at 2.55 Å
   P: 4 O at 1.48–1.61 Å
   O: 1 to 2 P at 1.48–1.61 Å, 0 to 2 Li at 1.90–2.27 Å, 0 to 2 Mo at 2.06–2.13 Å
2) P2_1/c, 126.8 Å³ per formula unit, relative energy 4.2 kcal/mol; a = 8.331 Å, b = 4.982 Å, c = 13.539 Å, β = 115.5 °
   Li: 4 O at 2.11–2.14 Å
   Mo: 6 O at 2.05–2.17 Å
   P: 4 O at 1.48–1.60 Å
   O: 1 to 2 P at 1.48–1.60 Å, 0 to 1 Mo at 2.05–2.17 Å, 0 to 1 Li at 2.11–2.14 Å
3) C2/c, 125.8 Å³ per formula unit, relative energy 0.9 kcal/mol; a = 9.707 Å, b = 8.341 Å, c = 13.267 Å, β = 110.4 °
   Li: 4 O at 2.02–2.15 Å
   Mo: 6 O at 2.06–2.12 Å
   P: 4 O at 1.49–1.61 Å
   O: 1 to 2 P at 1.49–1.61 Å, 0 to 1 Mo at 2.06–2.12 Å, 0 to 1 Li at 2.02–2.15 Å